Crystal structure (computed, from a machine-learned potential, ±0.05 eV per atom)

### V3H4O8
Space group P1 (No. 1), 15 atoms in the conventional cell
Cell: a = 3.830 Å, b = 5.468 Å, c = 8.208 Å, α = 79.24 °, β = 77.96 °, γ = 88.68 °
V ×1 at 0.1466 0.5110 0.0132
V ×1 at 0.0816 0.3808 0.6292
V ×1 at 0.6814 0.6426 0.3834
H ×1 at 0.2958 0.8847 0.8203
H ×1 at 0.3965 0.0689 0.0066
H ×1 at 0.8935 0.9523 0.6525
H ×1 at 0.4270 0.9883 0.4964
O ×1 at 0.3916 0.8084 0.9194
O ×1 at 0.3573 0.2279 0.0496
O ×1 at 0.9986 0.4917 0.8119
O ×1 at 0.7920 0.5802 0.1654
O ×1 at 0.1163 0.0359 0.6469
O ×1 at 0.6447 0.9455 0.4143
O ×1 at 0.1723 0.5842 0.4122
O ×1 at 0.6048 0.3977 0.5787
Volume 165.1 Å³ per formula unit, formation energy -26.64 eV per formula unit